# Relaxed crystal structures (calculated, ±0.05 eV per atom)

### Ca3H20P4N2O20
Space group P2_1/c (No. 14), 98 atoms in the conventional cell
Cell: a = 7.612 Å, b = 11.463 Å, c = 13.094 Å, β = 123.53 °
Ca ×2; neighbours 6 O at 2.30–2.39 Å
Ca ×4; neighbours 7 O at 2.26–2.62 Å
P ×4; neighbours 4 O at 1.50–1.62 Å
P ×4; neighbours 4 O at 1.50–1.62 Å
H ×4; neighbours 1 O at 0.98 Å
H ×4; neighbours 1 O at 0.98 Å
H ×4; neighbours 1 O at 0.98 Å
H ×4; neighbours 1 O at 0.97 Å
H ×4; neighbours 1 O at 0.97 Å
H ×4; neighbours 1 O at 0.98 Å
H ×4; neighbours 1 N at 1.03 Å
H ×4; neighbours 1 N at 1.04 Å
H ×4; neighbours 1 N at 1.04 Å
H ×4; neighbours 1 N at 1.02 Å
N ×4; neighbours 4 H at 1.02–1.04 Å
O ×4; neighbours 1 P at 1.50 Å, 1 Ca at 2.38 Å
O ×4; neighbours 1 P at 1.53 Å, 2 Ca at 2.30–2.41 Å
O ×4; neighbours 1 P at 1.51 Å, 1 Ca at 2.62 Å
O ×4; neighbours 2 P at 1.62 Å
O ×4; neighbours 1 P at 1.52 Å, 1 Ca at 2.32 Å
O ×4; neighbours 1 P at 1.52 Å, 1 Ca at 2.36 Å
O ×4; neighbours 1 P at 1.50 Å, 1 Ca at 2.26 Å
O ×4; neighbours 2 H at 0.98 Å, 1 Ca at 2.39 Å
O ×4; neighbours 2 H at 0.97 Å, 1 Ca at 2.45 Å
O ×4; neighbours 2 H at 0.97 Å, 1 Ca at 2.36 Å
Volume 476.2 Å³ per formula unit, formation energy -87.61 eV per formula unit

---

### CaH10P3NO12
Space group P2_1 (No. 4), 108 atoms in the conventional cell
Cell: a = 7.007 Å, b = 12.729 Å, c = 12.433 Å, β = 90.31 °
Ca ×2; neighbours 7 O at 2.31–2.53 Å
Ca ×2; neighbours 7 O at 2.34–2.49 Å
P ×2; neighbours 4 O at 1.48–1.61 Å
P ×2; neighbours 4 O at 1.48–1.61 Å
P ×2; neighbours 4 O at 1.47–1.60 Å
P ×2; neighbours 4 O at 1.48–1.60 Å
P ×2; neighbours 4 O at 1.47–1.61 Å
P ×2; neighbours 4 O at 1.48–1.60 Å
H ×2; neighbours 1 N at 1.03 Å
H ×2; neighbours 1 N at 1.03 Å
H ×2; neighbours 1 N at 1.04 Å
H ×2; neighbours 1 N at 1.02 Å
H ×2; neighbours 1 N at 1.02 Å
H ×2; neighbours 1 N at 1.03 Å
H ×2; neighbours 1 N at 1.03 Å
H ×2; neighbours 1 N at 1.02 Å
H ×2; neighbours 1 O at 0.97 Å
H ×2; neighbours 1 O at 0.97 Å
H ×2; neighbours 1 O at 0.98 Å
H ×2; neighbours 1 O at 0.97 Å
H ×2; neighbours 1 O at 0.97 Å
H ×2; neighbours 1 O at 0.97 Å
H ×2; neighbours 1 O at 0.97 Å
H ×2; neighbours 1 O at 0.97 Å
H ×2; neighbours 1 O at 0.96 Å
H ×2; neighbours 1 O at 0.96 Å
H ×2; neighbours 1 O at 0.97 Å
H ×2; neighbours 1 O at 0.97 Å
N ×2; neighbours 4 H at 1.02–1.04 Å
N ×2; neighbours 4 H at 1.02 Å
O ×2; neighbours 1 P at 1.48 Å, 1 Ca at 2.42 Å
O ×2; neighbours 1 P at 1.48 Å, 1 Ca at 2.40 Å
O ×2; neighbours 1 P at 1.49 Å, 1 Ca at 2.49 Å
O ×2; neighbours 1 P at 1.49 Å, 1 Ca at 2.53 Å
O ×2; neighbours 2 P at 1.60 Å
O ×2; neighbours 2 P at 1.60 Å
O ×2; neighbours 2 P at 1.60 Å
O ×2; neighbours 2 P at 1.59–1.61 Å
O ×2; neighbours 1 P at 1.48 Å, 1 Ca at 2.34 Å
O ×2; neighbours 1 P at 1.49 Å, 1 Ca at 2.35 Å
O ×2; neighbours 1 P at 1.47 Å, 1 Ca at 2.31 Å
O ×2; neighbours 1 P at 1.48 Å, 1 Ca at 2.37 Å
O ×2; neighbours 2 P at 1.60 Å
O ×2; neighbours 2 P at 1.60 Å
O ×2; neighbours 1 P at 1.49 Å, 1 Ca at 2.37 Å
O ×2; neighbours 1 P at 1.48 Å, 1 Ca at 2.34 Å
O ×2; neighbours 1 P at 1.47 Å, 1 Ca at 2.36 Å
O ×2; neighbours 1 P at 1.48 Å, 1 Ca at 2.36 Å
O ×2; neighbours 2 H at 0.97 Å, 1 Ca at 2.42 Å
O ×2; neighbours 2 H at 0.97 Å, 1 Ca at 2.44 Å
O ×2; neighbours 2 H at 0.97 Å
O ×2; neighbours 2 H at 0.97 Å
O ×2; neighbours 2 H at 0.96 Å
O ×2; neighbours 2 H at 0.96 Å
Volume 277.2 Å³ per formula unit, formation energy -47.99 eV per formula unit

---

### Rb2CaH8N12O4
Space group Ccce (No. 68), 108 atoms in the conventional cell
Cell: a = 10.880 Å, b = 19.361 Å, c = 6.115 Å
Rb ×8; neighbours 10 N at 2.94–3.53 Å, 2 O at 3.00 Å
Ca ×4; neighbours 4 O at 2.44 Å, 4 N at 2.63 Å
H ×16; neighbours 1 O at 0.97 Å
H ×16; neighbours 1 O at 0.98 Å
N ×16; neighbours 1 N at 1.18 Å, 2 Rb at 2.94–3.07 Å
N ×8; neighbours 2 N at 1.18 Å, 2 Rb at 3.28 Å
N ×16; neighbours 1 N at 1.18 Å, 1 Ca at 2.63 Å, 1 Rb at 3.05 Å
N ×8; neighbours 2 N at 1.18 Å, 2 Rb at 3.53 Å
O ×16; neighbours 2 H at 0.97 Å, 1 Ca at 2.44 Å, 1 Rb at 3.00 Å
Volume 322.0 Å³ per formula unit, formation energy -13.91 eV per formula unit

---

### CaH2N2S2O9
Space group P-1 (No. 2), 32 atoms in the conventional cell
Cell: a = 6.885 Å, b = 7.046 Å, c = 9.378 Å, α = 97.59 °, β = 97.92 °, γ = 90.11 °
Ca ×2; neighbours 8 O at 2.32–2.66 Å
H ×2; neighbours 1 O at 0.97 Å
H ×2; neighbours 1 O at 0.97 Å
S ×2; neighbours 4 O at 1.45–1.51 Å
S ×2; neighbours 4 O at 1.46–1.49 Å
N ×2; neighbours 1 N at 1.10 Å
N ×2; neighbours 1 N at 1.10 Å
O ×2; neighbours 1 S at 1.51 Å
O ×2; neighbours 2 H at 0.97 Å, 1 Ca at 2.32 Å
O ×2; neighbours 1 S at 1.49 Å
O ×2; neighbours 1 S at 1.47 Å
O ×2; neighbours 1 S at 1.46 Å, 1 Ca at 2.42 Å
O ×2; neighbours 1 S at 1.46 Å, 1 Ca at 2.45 Å
O ×2; neighbours 1 S at 1.46 Å, 1 Ca at 2.42 Å
O ×2; neighbours 1 S at 1.45 Å, 2 Ca at 2.46–2.59 Å
O ×2; neighbours 1 S at 1.45 Å, 2 Ca at 2.42–2.66 Å
Volume 223.3 Å³ per formula unit, formation energy -21.03 eV per formula unit

---

### CaH4P6N12
Space group Cmce (No. 64), 92 atoms in the conventional cell
Cell: a = 8.585 Å, b = 4.889 Å, c = 22.194 Å
Ca ×4; neighbours 6 N at 2.48 Å
P ×16; neighbours 4 N at 1.60–1.69 Å
P ×8; neighbours 4 N at 1.59–1.65 Å
H ×16; neighbours 1 N at 1.02 Å
N ×16; neighbours 1 H at 1.02 Å, 2 P at 1.65–1.69 Å
N ×16; neighbours 2 P at 1.60 Å, 1 Ca at 2.49 Å
N ×8; neighbours 2 P at 1.59–1.61 Å
N ×8; neighbours 2 P at 1.60 Å, 1 Ca at 2.48 Å
Volume 232.9 Å³ per formula unit, formation energy -13.86 eV per formula unit

---

### RbCaH6N3
Space group C2/c (No. 15), 44 atoms in the conventional cell
Cell: a = 7.066 Å, b = 11.663 Å, c = 6.618 Å, β = 110.80 °
Rb ×4; neighbours 8 N at 3.00–3.63 Å
Ca ×4; neighbours 6 N at 2.49 Å
H ×8; neighbours 1 N at 1.02 Å
H ×8; neighbours 1 N at 1.02 Å
H ×8; neighbours 1 N at 1.02 Å
N ×4; neighbours 2 H at 1.02 Å, 2 Ca at 2.50 Å, 4 Rb at 3.58–3.63 Å
N ×8; neighbours 2 H at 1.02 Å, 2 Ca at 2.49 Å, 2 Rb at 3.00–3.08 Å
Volume 127.4 Å³ per formula unit, formation energy -5.98 eV per formula unit